# Crystal structure (computed, ±5 kJ/mol per atom)

Na2BaSn
Space group Fm-3m (No. 225), 16 atoms in the conventional cell
Cell: a = 7.827 Å
Ba ×4 at 0.0000 0.0000 0.0000; neighbours 8 Na at 3.39 Å, 6 Sn at 3.91 Å
Na ×8 at 0.7500 0.7500 0.2500; neighbours 4 Sn at 3.39 Å, 4 Ba at 3.39 Å, 6 Na at 3.91 Å
Sn ×4 at 0.0000 0.0000 0.5000; neighbours 8 Na at 3.39 Å, 6 Ba at 3.91 Å
Volume 119.9 Å³ per formula unit, formation energy -143 kJ/mol

---

# Crystal structure (±0.03 eV per atom)

Cr3P3O13
Space group Pm (No. 6), 38 atoms in the conventional cell
Cell: a = 7.231 Å, b = 6.177 Å, c = 10.278 Å, β = 99.85 °
Cr ×1 at 0.3609 0.5000 0.1939; neighbours 6 O at 1.74–2.13 Å
Cr ×1 at 0.6371 0.0000 0.8059; neighbours 6 O at 1.75–2.08 Å
Cr ×1 at 0.7806 0.5000 0.4449; neighbours 5 O at 1.76–1.92 Å
Cr ×2 at 0.0009 0.2494 0.9999; neighbours 6 O at 1.90–2.01 Å
Cr ×1 at 0.2296 0.0000 0.5541; neighbours 5 O at 1.88–1.93 Å
P ×1 at 0.2193 0.5000 0.4801; neighbours 4 O at 1.50–1.60 Å
P ×1 at 0.7792 0.0000 0.5260; neighbours 4 O at 1.52–1.55 Å
P ×1 at 0.7454 0.5000 0.7673; neighbours 4 O at 1.51–1.57 Å
P ×1 at 0.2602 0.0000 0.2306; neighbours 4 O at 1.51–1.58 Å
P ×1 at 0.3044 0.0000 0.8785; neighbours 4 O at 1.51–1.57 Å
P ×1 at 0.6984 0.5000 0.1227; neighbours 4 O at 1.51–1.56 Å
O ×1 at 0.3502 0.0000 0.7369; neighbours 1 P at 1.55 Å, 2 Cr at 1.93–2.08 Å
O ×2 at 0.7339 0.2044 0.4387; neighbours 1 P at 1.55 Å, 1 Cr at 1.86 Å
O ×1 at 0.8118 0.5000 0.6343; neighbours 1 P at 1.52 Å, 1 Cr at 1.92 Å
O ×2 at 0.2036 0.2037 0.9067; neighbours 1 P at 1.51 Å, 1 Cr at 1.90 Å
O ×1 at 0.6405 0.0000 0.6221; neighbours 1 P at 1.52 Å, 1 Cr at 1.89 Å
O ×1 at 0.8632 0.0000 0.9008; neighbours 3 Cr at 1.75–2.01 Å
O ×1 at 0.3397 0.5000 0.3730; neighbours 1 P at 1.52 Å, 1 Cr at 1.87 Å
O ×2 at 0.8007 0.7035 0.0954; neighbours 1 P at 1.51 Å, 1 Cr at 1.91 Å
O ×1 at 0.0066 0.5000 0.4038; neighbours 1 P at 1.60 Å, 1 Cr at 1.76 Å
O ×1 at 0.9824 0.0000 0.5942; neighbours 1 P at 1.52 Å, 1 Cr at 1.90 Å
O ×2 at 0.6313 0.6973 0.7899; neighbours 1 P at 1.51 Å, 1 Cr at 1.88 Å
O ×1 at 0.1376 0.5000 0.0980; neighbours 3 Cr at 1.74–2.01 Å
O ×2 at 0.3734 0.1969 0.2059; neighbours 1 P at 1.51 Å, 1 Cr at 1.88 Å
O ×1 at 0.5145 0.0000 0.9492; neighbours 1 P at 1.57 Å, 1 Cr at 1.85 Å
O ×1 at 0.1956 0.0000 0.3633; neighbours 1 P at 1.51 Å, 1 Cr at 1.93 Å
O ×2 at 0.2535 0.3027 0.5652; neighbours 1 P at 1.50 Å, 1 Cr at 1.88 Å
O ×1 at 0.6545 0.5000 0.2661; neighbours 1 P at 1.56 Å, 2 Cr at 1.91–2.13 Å
O ×1 at 0.0811 0.0000 0.1186; neighbours 1 P at 1.58 Å, 2 Cr at 1.99 Å
O ×1 at 0.9220 0.5000 0.8801; neighbours 1 P at 1.57 Å, 2 Cr at 2.00 Å
O ×1 at 0.4907 0.5000 0.0523; neighbours 1 P at 1.55 Å, 1 Cr at 1.86 Å
Volume 226.2 Å³ per formula unit, formation energy -42.61 eV per formula unit